# Crystal structures (computed, from a machine-learned potential, ±0.05 eV/atom)

EuNi5As3
Space group Cmcm (No. 63), 36 atoms in the conventional cell
Cell: a = 3.714 Å, b = 12.155 Å, c = 11.809 Å
Eu ×4 at 0.5000 0.3358 0.2500
Ni ×8 at 0.5000 0.3062 0.9339
Ni ×4 at 0.0000 0.0000 0.0000
Ni ×8 at 0.0000 0.4504 0.6443
As ×8 at 0.0000 0.3797 0.4564
As ×4 at 0.5000 0.3848 0.7500
Volume 133.3 Å³ per formula unit, formation energy -0.624 eV/atom

Mg3H2S2O10
Space group P4_12_12 (No. 92), 68 atoms in the conventional cell
Cell: a = 7.418 Å, c = 12.850 Å
Mg ×8 at 0.8985 0.6440 0.2436
Mg ×4 at 0.8767 0.8767 0.0000
H ×8 at 0.6791 0.6035 0.3908
S ×8 at 0.5024 0.7506 0.1224
O ×8 at 0.6424 0.8886 0.4408
O ×8 at 0.6245 0.6339 0.1837
O ×8 at 0.7576 0.5120 0.3623
O ×8 at 0.8618 0.8926 0.3050
O ×8 at 0.6179 0.8725 0.0601
Volume 176.8 Å³ per formula unit, formation energy -2.203 eV/atom

Li3FeO2F2
Space group P2/c (No. 13), 16 atoms in the conventional cell
Cell: a = 4.996 Å, b = 5.816 Å, c = 5.012 Å, β = 108.68 °
Li ×2 at 0.5000 0.8800 0.2500
Li ×2 at 0.5000 0.3619 0.2500
Li ×2 at 0.0000 0.6229 0.2500
Fe ×2 at 0.0000 0.0970 0.2500
O ×4 at 0.2346 0.1247 0.0064
F ×4 at 0.7527 0.3774 0.0085
Volume 69.0 Å³ per formula unit, formation energy -2.503 eV/atom

---

# Crystal structure (±0.03 eV/atom)

### TiSF
Space group Pna2_1 (No. 33), 36 atoms in the conventional cell
Cell: a = 8.912 Å, b = 16.659 Å, c = 3.566 Å
Ti ×4; neighbours 6 S at 2.45–2.51 Å
Ti ×4; neighbours 6 F at 2.04–2.31 Å, 2 S at 2.49–2.53 Å
Ti ×4; neighbours 3 F at 2.02–2.18 Å, 4 S at 2.46–2.62 Å
S ×4; neighbours 4 Ti at 2.49–2.53 Å
S ×4; neighbours 4 Ti at 2.45–2.53 Å
S ×4; neighbours 4 Ti at 2.46–2.62 Å
F ×4; neighbours 3 Ti at 2.06–2.15 Å
F ×4; neighbours 3 Ti at 2.04–2.18 Å
F ×4; neighbours 3 Ti at 2.02–2.31 Å
Volume 44.1 Å³ per formula unit, formation energy -2.297 eV/atom